## Crystal structure (calculated, ±0.03 eV per atom)

MgMoO3
Space group Pnma (No. 62), 20 atoms in the conventional cell
Cell: a = 5.310 Å, b = 7.595 Å, c = 5.176 Å
Mg ×4 at 0.0415 0.2500 0.0065; neighbours 4 O at 2.01–2.08 Å
Mo ×4 at 0.0000 0.0000 0.5000; neighbours 6 O at 1.99–2.06 Å
O ×4 at 0.5853 0.7500 0.8731; neighbours 2 Mg at 2.01–2.08 Å, 2 Mo at 2.06 Å
O ×8 at 0.3223 0.4338 0.6726; neighbours 2 Mo at 1.99 Å, 1 Mg at 2.04 Å
Volume 52.2 Å³ per formula unit, formation energy -11.43 eV per formula unit